NaR4N2I7, R = La, Ce, Pr and Nd, space group Pna2_1 (No. 33) (calculated, from a machine-learned potential, ±0.03 eV per atom)

| compound | a (Å) | b (Å) | c (Å) | formation energy (eV per formula unit) |
| --- | --- | --- | --- | --- |
| NaLa4N2I7 | 13.955 | 10.914 | 12.031 | -24.47 |
| NaCe4N2I7 | 13.908 | 10.869 | 11.884 | -24.31 |
| NaPr4N2I7 | 13.872 | 10.827 | 11.823 | -23.86 |
| NaNd4N2I7 | 13.868 | 10.799 | 11.783 | -23.79 |

NaGNb2O6, G = La, Ce, Pr and Nd, space group Fm-3m (No. 225) (±3 kJ/mol per atom)

| compound | a (Å) | volume per formula unit (Å³) | G–O distance (Å) | energy of formation (kJ/mol) |
| --- | --- | --- | --- | --- |
| NaLaNb2O6 | 7.974 | 126.8 | 2.82 | -2803 |
| NaCeNb2O6 | 7.959 | 126.0 | 2.81 | -2780 |
| NaPrNb2O6 | 7.950 | 125.6 | 2.81 | -2761 |
| NaNdNb2O6 | 7.945 | 125.4 | 2.81 | -2756 |

NaRO2, R = Nd, Sm, Eu, Gd, Tb, Dy and Yb, space group I4_1/amd (No. 141) (±0.03 eV per atom)

compound,a (Å),c (Å),R–O distance (Å),formation energy (eV per formula unit)
NaNdO2,4.707,10.833,2.38,-11.90
NaSmO2,4.670,10.595,2.34,-12.01
NaEuO2,4.657,10.500,2.32,-11.19
NaGdO2,4.636,10.438,2.32,-12.12
NaTbO2,4.613,10.324,2.29,-12.26
NaDyO2,4.593,10.246,2.28,-12.36
NaYbO2,4.529,10.001,2.23,-11.93

NaGTiNbO6F, G = Ce, Pr, Nd, Eu and Gd, space group Ima2 (No. 46) (±0.7 kcal/mol per atom)

- NaCeTiNbO6F: a 7.119 Å, b 10.122 Å, c 7.627 Å, volume per formula unit 137.4 Å³, formation energy -832 kcal/mol
- NaPrTiNbO6F: a 7.099 Å, b 10.115 Å, c 7.611 Å, volume per formula unit 136.6 Å³, formation energy -829 kcal/mol
- NaNdTiNbO6F: a 7.083 Å, b 10.109 Å, c 7.593 Å, volume per formula unit 135.9 Å³, formation energy -829 kcal/mol
- NaEuTiNbO6F: a 7.044 Å, b 10.109 Å, c 7.553 Å, volume per formula unit 134.5 Å³, formation energy -806 kcal/mol
- NaGdTiNbO6F: a 7.028 Å, b 10.115 Å, c 7.544 Å, volume per formula unit 134.1 Å³, formation energy -827 kcal/mol